## Relaxed crystal structures (computed, from a machine-learned potential, ±0.05 eV per atom)

### MgLa5
Space group Cm (No. 8), 12 atoms in the conventional cell
Cell: a = 12.836 Å, b = 3.894 Å, c = 9.153 Å, β = 112.14 °
La ×2 at 0.9926 0.0000 0.9298; neighbours 3 Mg at 3.34–4.26 Å, 11 La at 3.56–4.99 Å
La ×2 at 0.7879 0.5000 0.6328; neighbours 3 Mg at 3.35–4.15 Å, 11 La at 3.56–5.09 Å
La ×2 at 0.9703 0.0000 0.4628; neighbours 2 Mg at 3.44 Å, 12 La at 3.77–4.99 Å
La ×2 at 0.6425 0.0000 0.2817; neighbours 12 La at 3.62–4.02 Å
La ×2 at 0.8045 0.5000 0.0853; neighbours 2 Mg at 3.46 Å, 12 La at 3.71–5.09 Å
Mg ×2 at 0.6355 0.0000 0.7742; neighbours 10 La at 3.34–4.26 Å
Volume 211.9 Å³ per formula unit, formation energy -0.13 eV per formula unit

### MgLa
Space group C2/m (No. 12), 12 atoms in the conventional cell
Cell: a = 11.829 Å, b = 5.443 Å, c = 6.878 Å, β = 124.01 °
La ×4 at 0.3478 0.0000 0.6916; neighbours 8 Mg at 3.30–4.20 Å, 6 La at 3.55–3.88 Å
La ×2 at 0.5000 0.5000 0.5000; neighbours 8 Mg at 3.44–3.83 Å, 6 La at 3.55–3.88 Å
Mg ×2 at 0.5000 0.5000 0.0000; neighbours 2 Mg at 3.10 Å, 8 La at 3.30–4.20 Å
Mg ×4 at 0.2998 0.0000 0.1444; neighbours 3 Mg at 3.10–3.18 Å, 8 La at 3.46–3.83 Å
Volume 61.2 Å³ per formula unit, formation energy -0.12 eV per formula unit

### Mg2La
Space group I4/mmm (No. 139), 6 atoms in the conventional cell
Cell: a = 3.527 Å, c = 13.466 Å
La ×2 at 0.5000 0.5000 0.0000; neighbours 10 Mg at 3.49–4.30 Å, 8 La at 3.53–4.99 Å
Mg ×4 at 0.5000 0.5000 0.3192; neighbours 4 Mg at 3.11 Å, 5 La at 3.49–4.30 Å
Volume 83.7 Å³ per formula unit, formation energy -0.23 eV per formula unit

### MgLa5
Space group P-62m (No. 189), 6 atoms in the conventional cell
Cell: a = 6.392 Å, c = 5.907 Å
La ×2 at 0.3333 0.6667 0.0000; neighbours 15 La at 3.68–5.14 Å, 3 Mg at 3.69 Å
La ×3 at 0.0000 0.6846 0.5000; neighbours 14 La at 3.49–5.14 Å, 2 Mg at 3.58 Å
Mg ×1 at 0.0000 0.0000 0.0000; neighbours 12 La at 3.58–3.69 Å
Volume 209.0 Å³ per formula unit, formation energy 0.04 eV per formula unit

### MgLa2
Space group R32 (No. 155), 18 atoms in the conventional cell
Cell: a = 6.206 Å, c = 17.529 Å
La ×9 at 0.0166 0.6667 0.6667; neighbours 10 La at 3.40–5.02 Å, 4 Mg at 3.55–3.58 Å
La ×3 at 0.6667 0.3333 0.8333; neighbours 6 Mg at 3.58 Å, 12 La at 3.61–5.02 Å
Mg ×6 at 0.3333 0.6667 0.8356; neighbours 9 La at 3.55–3.58 Å
Volume 97.4 Å³ per formula unit, formation energy -0.01 eV per formula unit

### Mg41La5
Space group I4/m (No. 87), 92 atoms in the conventional cell
Cell: a = 14.746 Å, c = 10.383 Å
La ×2 at 0.0000 0.0000 0.0000; neighbours 20 Mg at 3.72–3.94 Å
La ×8 at 0.2367 0.5705 0.0000; neighbours 18 Mg at 3.42–4.15 Å
Mg ×8 at 0.1217 0.7791 0.0000; neighbours 12 Mg at 3.10–3.50 Å, 2 La at 3.51–3.72 Å
Mg ×16 at 0.7280 0.4389 0.3535; neighbours 10 Mg at 2.97–3.22 Å, 2 La at 3.71–3.80 Å
Mg ×8 at 0.9028 0.4890 0.5000; neighbours 9 Mg at 2.88–3.32 Å, 2 La at 3.67–4.15 Å
Mg ×16 at 0.0771 0.8641 0.6923; neighbours 9 Mg at 2.97–3.49 Å, 3 La at 3.50–3.94 Å
Mg ×8 at 0.8394 0.2836 0.5000; neighbours 10 Mg at 2.95–3.21 Å, 2 La at 3.42–3.49 Å
Mg ×16 at 0.0767 0.6323 0.7429; neighbours 10 Mg at 3.01–3.50 Å, 2 La at 3.67 Å
Mg ×2 at 0.0000 0.0000 0.5000; neighbours 8 Mg at 3.05 Å, 4 La at 4.02 Å
Mg ×8 at 0.2500 0.7500 0.7500; neighbours 10 Mg at 2.95–3.24 Å, 2 La at 3.71 Å
Volume 1128.9 Å³ per formula unit, formation energy -3.94 eV per formula unit